## Lowest-energy products of mixtures of solids, 0 K (calculated)

BiBr3 + Sm -> Bi + SmBr3   -5.89 ± 0.1 eV
ZrTe2 + 4 K -> Zr + 2 K2Te   -4.03 ± 0.3 eV


Er2O3 + Lu2O3: no products of lower energy found

DyI3 + Mn: no products of lower energy found

3 B2O3 + 4 CoO = Co4B6O13
Formation energies (kJ/mol): B2O3 -1294.84; CoO -232.45; Co4B6O13 -5048.66.
ΔE = 1×(-5048.66) − 3×(-1294.84) − 4×(-232.45) ≈ -234 ± 40 kJ/mol

USe3 + 2 Sc = 2 ScSe + USe
Formation energies (kJ/mol): USe3 -482.4; Sc 0.0; ScSe -346.0; USe -280.7.
ΔE = 2×(-346.0) + 1×(-280.7) − 1×(-482.4) − 2×(0.0) ≈ -490 ± 20 kJ/mol

EuF2 + Cu: no products of lower energy found

GdCl3 + Hg: no products of lower energy found

RhCl3 + NiCl2: no products of lower energy found

Er2S3 + Cs = ErS + CsErS2
Formation energies (kJ/mol): Er2S3 -1156; Cs 0; ErS -436; CsErS2 -834.
ΔE = 1×(-436) + 1×(-834) − 1×(-1156) − 1×(0) = -114 ± 20 kJ/mol


CaCl2 + ZnCl2: no products of lower energy found
3 GeI2 + 2 Ho → 3 Ge + 2 HoI3   −214 ± 5 kcal/mol